Polymorphs of CsSnCl3 (computed, ±7 meV/atom)

1) Pm-3m, 166.6 Å³ per formula unit, energy above the lowest 35 meV/atom
   Cs: 12 Cl at 3.89 Å
   Sn: 6 Cl at 2.75 Å
   Cl: 2 Sn at 2.75 Å, 4 Cs at 3.89 Å

2) P2_1/c, 163.8 Å³ per formula unit, energy above the lowest 0 meV/atom
   Cs: 10 Cl at 3.39–4.14 Å
   Sn: 5 Cl at 2.50–3.36 Å
   Cl: 2 Sn at 2.56–3.19 Å, 3 Cs at 3.51–3.80 Å
   Cl: 1 Sn at 2.50 Å, 3 Cs at 3.39–3.53 Å
   Cl: 2 Sn at 2.53–3.36 Å, 4 Cs at 3.50–4.14 Å